## Relaxed crystal structure (computed, ±0.03 eV/atom)

YbClO
Space group R-3m (No. 166), 18 atoms in the conventional cell
Cell: a = 3.714 Å, c = 27.730 Å
Yb ×6 at 0.3333 0.6667 0.2826
Cl ×6 at 0.6667 0.3333 0.2212
O ×6 at 0.6667 0.3333 0.0301
Volume 55.2 Å³ per formula unit, formation energy -3.243 eV/atom
Same arrangement of atoms: LuHCl, ScHCl, HfNCl, ErHCl